# Relaxed crystal structures (computed, ±0.05 eV per atom)

MgCu2GeS4
Space group I222 (No. 23), 16 atoms in the conventional cell
Cell: a = 5.361 Å, b = 5.894 Å, c = 10.309 Å
Mg ×2 at 0.5000 0.0000 0.0000; neighbours 4 S at 2.40 Å
Cu ×4 at 0.5000 0.0000 0.7401; neighbours 4 S at 2.31–2.46 Å
Ge ×2 at 0.5000 0.5000 0.0000; neighbours 4 S at 2.23 Å
S ×8 at 0.7695 0.2281 0.6244; neighbours 1 Ge at 2.23 Å, 2 Cu at 2.31–2.46 Å, 1 Mg at 2.40 Å
Volume 162.9 Å³ per formula unit, formation energy −4.94 eV per formula unit

---

MgCu2GeS4
Space group I-42m (No. 121), 16 atoms in the conventional cell
Cell: a = 5.424 Å, c = 10.424 Å
Mg ×2 at 0.5000 0.5000 0.0000; neighbours 4 S at 2.45 Å
Cu ×4 at 0.0000 0.5000 0.7500; neighbours 4 S at 2.31 Å
Ge ×2 at 0.0000 0.0000 0.0000; neighbours 4 S at 2.22 Å
S ×8 at 0.2677 0.7323 0.6275; neighbours 1 Ge at 2.22 Å, 2 Cu at 2.31 Å, 1 Mg at 2.45 Å
Volume 153.4 Å³ per formula unit, formation energy −6.27 eV per formula unit

---

Mn2Cu3Ge
Space group P6_3/mmc (No. 194), 12 atoms in the conventional cell
Cell: a = 4.923 Å, c = 7.804 Å
Mn ×4 at 0.6667 0.3333 0.9394; neighbours 9 Cu at 2.79–2.87 Å, 3 Ge at 2.88 Å, 4 Mn at 2.96–3.00 Å
Cu ×6 at 0.1710 0.3419 0.7500; neighbours 4 Cu at 2.40–2.53 Å, 2 Ge at 2.44 Å, 6 Mn at 2.79–2.87 Å
Ge ×2 at 0.0000 0.0000 0.0000; neighbours 6 Cu at 2.44 Å, 6 Mn at 2.88 Å
Volume 81.9 Å³ per formula unit, formation energy −0.43 eV per formula unit

---

Mn10CuGe5
Space group I422 (No. 97), 32 atoms in the conventional cell
Cell: a = 9.543 Å, c = 4.887 Å
Mn ×4 at 0.5000 0.0000 0.5000; neighbours 10 Mn at 2.44–3.00 Å, 4 Ge at 2.49 Å
Mn ×16 at 0.5779 0.7235 0.7498; neighbours 5 Ge at 2.53–2.80 Å, 1 Cu at 2.57 Å, 9 Mn at 2.68–3.19 Å
Cu ×2 at 0.0000 0.0000 0.0000; neighbours 2 Ge at 2.44 Å, 8 Mn at 2.57 Å
Ge ×8 at 0.3389 0.8389 0.7500; neighbours 10 Mn at 2.49–2.80 Å
Ge ×2 at 0.5000 0.5000 0.0000; neighbours 2 Cu at 2.44 Å, 8 Mn at 2.57 Å
Volume 222.5 Å³ per formula unit, formation energy −2.23 eV per formula unit

---

Nd2Mn2CuGe3
Space group Amm2 (No. 38), 16 atoms in the conventional cell
Cell: a = 4.106 Å, b = 4.136 Å, c = 18.526 Å
Nd ×2 at 0.0000 0.5000 0.5970; neighbours 6 Ge at 3.10–3.20 Å, 4 Cu at 3.19 Å, 4 Mn at 3.47 Å, 6 Nd at 4.11–4.14 Å
Nd ×2 at 0.5000 0.0000 0.9029; neighbours 10 Ge at 3.13–3.28 Å, 4 Mn at 3.52 Å, 6 Nd at 4.11–4.14 Å
Mn ×2 at 0.0000 0.0000 0.7483; neighbours 2 Cu at 2.55 Å, 2 Ge at 2.58 Å, 4 Mn at 2.91 Å, 4 Nd at 3.48–3.52 Å
Mn ×2 at 0.5000 0.5000 0.7481; neighbours 2 Cu at 2.56 Å, 2 Ge at 2.57 Å, 4 Mn at 2.91 Å, 4 Nd at 3.47–3.54 Å
Cu ×2 at 0.5000 0.0000 0.6670; neighbours 1 Ge at 2.35 Å, 4 Mn at 2.55 Å, 4 Nd at 3.19 Å
Ge ×2 at 0.0000 0.5000 0.9653; neighbours 3 Ge at 2.48 Å, 6 Nd at 3.13–3.20 Å
Ge ×2 at 0.5000 0.0000 0.5402; neighbours 1 Cu at 2.35 Å, 2 Ge at 2.48 Å, 6 Nd at 3.10–3.28 Å
Ge ×2 at 0.0000 0.5000 0.8313; neighbours 1 Ge at 2.48 Å, 4 Mn at 2.57 Å, 4 Nd at 3.20 Å
Volume 157.3 Å³ per formula unit, formation energy −4.05 eV per formula unit

---

Cu2MnGeS4
Space group Pmn2_1 (No. 31), 16 atoms in the conventional cell
Cell: a = 7.594 Å, b = 6.477 Å, c = 6.214 Å
Mn ×2 at 0.0000 0.8403 0.5004; neighbours 4 S at 2.42–2.44 Å
Cu ×4 at 0.2485 0.6764 0.0097; neighbours 4 S at 2.30–2.33 Å
Ge ×2 at 0.5000 0.8247 0.5023; neighbours 4 S at 2.22 Å
S ×4 at 0.2642 0.6598 0.3784; neighbours 1 Ge at 2.22 Å, 2 Cu at 2.30–2.33 Å, 1 Mn at 2.44 Å
S ×2 at 0.0000 0.1883 0.3602; neighbours 1 Ge at 2.23 Å, 2 Cu at 2.30 Å, 1 Mn at 2.42 Å
S ×2 at 0.0000 0.8492 0.8923; neighbours 1 Ge at 2.22 Å, 2 Cu at 2.31 Å, 1 Mn at 2.44 Å
Volume 152.8 Å³ per formula unit, formation energy −5.21 eV per formula unit

---

MnCu2GeTe4
Space group I-42m (No. 121), 16 atoms in the conventional cell
Cell: a = 6.094 Å, c = 11.864 Å
Mn ×2 at 0.5000 0.5000 0.0000; neighbours 4 Te at 2.75 Å
Cu ×4 at 0.5000 0.0000 0.2500; neighbours 4 Te at 2.56 Å
Ge ×2 at 0.0000 0.0000 0.0000; neighbours 4 Te at 2.60 Å
Te ×8 at 0.2391 0.2391 0.1332; neighbours 2 Cu at 2.56 Å, 1 Ge at 2.60 Å, 1 Mn at 2.75 Å
Volume 220.3 Å³ per formula unit, formation energy −2.12 eV per formula unit

---

CuGeN2
Space group Pna2_1 (No. 33), 16 atoms in the conventional cell
Cell: a = 5.218 Å, b = 6.516 Å, c = 5.215 Å
Cu ×4 at 0.5842 0.3724 0.9981; neighbours 4 N at 1.98–2.07 Å
Ge ×4 at 0.5868 0.8759 0.0004; neighbours 4 N at 1.85–1.86 Å
N ×4 at 0.5632 0.8942 0.3561; neighbours 2 Ge at 1.85 Å, 2 Cu at 1.99–2.04 Å
N ×4 at 0.5730 0.3627 0.3955; neighbours 2 Ge at 1.85 Å, 2 Cu at 1.98–2.07 Å
Volume 44.3 Å³ per formula unit, formation energy 0.93 eV per formula unit